Mixtures of solids and their lowest-energy products at 0 K (calculated)

HoCl3 + DyCl3: no products of lower energy found
PdF2 + Pt: no products of lower energy found
CeF3 + Lu: no products of lower energy found

---

Re2O7 + 7 Zn = 2 Re + 7 ZnO   -12.23 ± 0.3 eV
6 HI + 2 Dy = 3 H2 + 2 DyI3   -12.11 ± 0.7 eV
IrBr3 + 3 Cs = Ir + 3 CsBr   -10.96 ± 0.14 eV
Bi2O3 + 9 MnO = 2 Bi + 3 Mn3O4   -1.39 ± 0.5 eV
HfI4 + 4 Cs = Hf + 4 CsI   -9.29 ± 0.18 eV
YbF3 + K = KF + YbF2   -0.77 ± 0.1 eV
NaBr + Eu: no products of lower energy found
MnTe + CdTe: no products of lower energy found
AsCl3 + ScCl3: no products of lower energy found
Rh2O3 + 3 Ca = 2 Rh + 3 CaO   -15.47 ± 0.16 eV

---

TlF + ZnF2 ⟶ TlZnF3   -5 ± 0.8 kcal/mol
AgI + LuI3: no products of lower energy found
11 ErCl3 + 15 Ho ⟶ 11 Er + 3 Ho5Cl11   -123 ± 18 kcal/mol
ZrTe2 + 2 Sn ⟶ SnTe + ZrSnTe   -2 ± 4 kcal/mol
Sm2O3 + 2 Dy ⟶ 2 Sm + Dy2O3   -13 ± 3 kcal/mol
RuF3 + NbF5: no products of lower energy found

---

15 PbCl2 + 10 Tl = 5 Pb + 2 Tl3PbCl5 + 4 TlPb2Cl5
Formation energies (eV): PbCl2 -3.7172; Tl 0.0000; Pb 0.0000; Tl3PbCl5 -10.1426; TlPb2Cl5 -9.6918.
ΔE = 5×(0.0000) + 2×(-10.1426) + 4×(-9.6918) − 15×(-3.7172) − 10×(0.0000) ≈ -3.29 ± 0.8 eV

CrI3 + Hg: no products of lower energy found

SnO2 + Cd: no products of lower energy found

Tb2S3 + Er = ErS + 2 TbS
Formation energies (eV): Tb2S3 -11.981; Er 0.000; ErS -4.516; TbS -4.606.
ΔE = 1×(-4.516) + 2×(-4.606) − 1×(-11.981) − 1×(0.000) ≈ -1.75 ± 0.2 eV

LuI3 + CoI2: no products of lower energy found

IrBr3 + LuBr3: no products of lower energy found